# Crystal structures of Ag2MgSc2O6 (calculated, machine-learned potential, ±7 kJ/mol)

a) Pm, 147.0 Å³ per formula unit, energy above the lowest 96.9 kJ/mol; a = 6.848 Å, b = 3.061 Å, c = 7.122 Å, β = 100.2 °
   Mg: 5 O at 1.91–2.11 Å
   Sc: 5 to 6 O at 1.97–2.28 Å
   Ag: 4 O at 2.06–2.29 Å
   O: 1 to 2 Sc at 1.97–2.28 Å, 1 to 2 Ag at 2.06–2.29 Å, 0 to 2 Mg at 1.91–2.11 Å

b) Amm2, 131.3 Å³ per formula unit, energy above the lowest 15.1 kJ/mol; a = 3.232 Å, b = 10.537 Å, c = 7.709 Å
   Mg: 6 O at 2.07–2.30 Å
   Sc: 6 O at 2.05–2.24 Å
   Ag: 4 to 6 O at 1.96–2.45 Å
   O: 1 to 2 Ag at 1.96–2.45 Å, 2 Sc at 2.05–2.24 Å, 0 to 2 Mg at 2.07–2.30 Å

c) P1, 142.6 Å³ per formula unit, energy above the lowest 0.0 kJ/mol; a = 3.435 Å, b = 6.489 Å, c = 6.637 Å, α = 76.6 °, β = 84.1 °, γ = 83.9 °
   Mg: 4 O at 1.84–1.99 Å
   Sc: 6 O at 1.88–2.77 Å
   Ag: 4 O at 1.99–2.60 Å
   O: 1 to 2 Ag at 1.99–2.60 Å, 2 Sc at 1.88–2.77 Å, 0 to 2 Mg at 1.84–1.99 Å

* * *

# Relaxed crystal structure (±3 kJ/mol per atom)

### LiAg2Sc2O4
Space group P3m1 (No. 156), 9 atoms in the conventional cell
Cell: a = 3.126 Å, c = 14.336 Å
Li ×1 at 0.0000 0.0000 0.3629; neighbours 3 O at 2.26 Å
Sc ×1 at 0.0000 0.0000 0.9761; neighbours 6 O at 2.07–2.11 Å
Sc ×1 at 0.0000 0.0000 0.5418; neighbours 6 O at 2.06–2.17 Å
Ag ×1 at 0.6667 0.3333 0.7575; neighbours 2 O at 2.03–2.10 Å
Ag ×1 at 0.3333 0.6667 0.2013; neighbours 1 O at 2.22 Å
O ×1 at 0.3333 0.6667 0.4578; neighbours 3 Sc at 2.17 Å, 3 Li at 2.26 Å
O ×1 at 0.6667 0.3333 0.8993; neighbours 1 Ag at 2.03 Å, 3 Sc at 2.11 Å
O ×1 at 0.3333 0.6667 0.0464; neighbours 3 Sc at 2.07 Å, 1 Ag at 2.22 Å
O ×1 at 0.6667 0.3333 0.6110; neighbours 3 Sc at 2.06 Å, 1 Ag at 2.10 Å
Volume 121.3 Å³ per formula unit, formation energy -2078 kJ/mol
Same arrangement of atoms: Ag2MgCo2O4